# Crystal structures (calculated, machine-learned potential, ±0.05 eV/atom)

MgV4Ge4O16
Space group P1 (No. 1), 25 atoms in the conventional cell
Cell: a = 4.479 Å, b = 4.673 Å, c = 11.167 Å, α = 89.93 °, β = 89.67 °, γ = 89.18 °
Mg ×1; neighbours 6 O at 1.92–2.01 Å
V ×1; neighbours 6 O at 1.87–2.06 Å, 2 V at 2.65–2.81 Å
V ×1; neighbours 6 O at 1.84–1.99 Å, 2 V at 2.60 Å
V ×1; neighbours 6 O at 1.87–1.97 Å, 2 V at 2.60 Å
V ×1; neighbours 6 O at 1.93–2.00 Å, 2 V at 2.65–2.81 Å
Ge ×1; neighbours 6 O at 1.88–1.96 Å
Ge ×1; neighbours 6 O at 1.86–2.05 Å
Ge ×1; neighbours 6 O at 1.85–1.98 Å
Ge ×1; neighbours 6 O at 1.87–1.97 Å
O ×1; neighbours 2 Ge at 1.94–1.98 Å, 1 Mg at 1.98 Å, 1 V at 2.00 Å
O ×1; neighbours 1 Ge at 1.92 Å, 2 V at 1.93–2.05 Å, 1 Mg at 1.94 Å
O ×1; neighbours 2 V at 1.87–1.97 Å, 1 Ge at 1.87 Å
O ×1; neighbours 1 Ge at 1.92 Å, 1 Mg at 1.96 Å, 2 V at 1.97 Å
O ×1; neighbours 2 Ge at 1.85–1.94 Å, 1 V at 1.99 Å
O ×1; neighbours 2 Ge at 1.86–1.95 Å, 1 V at 1.95 Å
O ×1; neighbours 1 V at 1.87 Å, 2 Ge at 1.91–2.05 Å
O ×1; neighbours 2 V at 1.85–1.97 Å, 1 Ge at 1.90 Å
O ×1; neighbours 2 V at 1.87–1.97 Å, 1 Ge at 1.88 Å
O ×1; neighbours 2 Ge at 1.96 Å, 1 V at 1.96 Å, 1 Mg at 2.01 Å
O ×1; neighbours 2 Ge at 1.85–1.94 Å, 1 V at 1.99 Å
O ×1; neighbours 2 Ge at 1.86–1.96 Å, 1 V at 1.95 Å
O ×1; neighbours 1 Mg at 1.92 Å, 1 Ge at 1.92 Å, 2 V at 1.97–2.06 Å
O ×1; neighbours 2 V at 1.84–1.97 Å, 1 Ge at 1.90 Å
O ×1; neighbours 1 Ge at 1.92 Å, 2 V at 1.95–1.98 Å, 1 Mg at 1.96 Å
O ×1; neighbours 2 Ge at 1.88–1.93 Å, 1 V at 1.96 Å
Volume 233.7 Å³ per formula unit, formation energy -2.112 eV/atom

Li3Mn2SnO6
Space group P-1 (No. 2), 24 atoms in the conventional cell
Cell: a = 6.093 Å, b = 6.748 Å, c = 6.757 Å, α = 94.69 °, β = 103.07 °, γ = 116.57 °
Li ×2; neighbours 6 O at 2.11–2.24 Å
Li ×2; neighbours 6 O at 2.09–2.42 Å
Li ×2; neighbours 6 O at 1.99–2.48 Å
Mn ×2; neighbours 6 O at 2.13–2.25 Å
Mn ×2; neighbours 6 O at 1.92–2.32 Å
Sn ×1; neighbours 6 O at 2.05–2.08 Å
Sn ×1; neighbours 6 O at 2.05–2.07 Å
O ×2; neighbours 2 Mn at 2.00–2.20 Å, 1 Sn at 2.05 Å, 3 Li at 2.09–2.48 Å
O ×2; neighbours 2 Mn at 2.00–2.22 Å, 1 Sn at 2.07 Å, 3 Li at 2.09–2.47 Å
O ×2; neighbours 3 Mn at 1.92–2.13 Å, 3 Li at 1.99–2.42 Å
O ×2; neighbours 3 Mn at 1.92–2.17 Å, 3 Li at 1.99–2.36 Å
O ×2; neighbours 2 Sn at 2.07 Å, 3 Li at 2.21–2.24 Å, 1 Mn at 2.25 Å
O ×2; neighbours 3 Li at 2.04–2.24 Å, 2 Sn at 2.05 Å, 1 Mn at 2.32 Å
Volume 118.3 Å³ per formula unit, formation energy -2.114 eV/atom

ZrUS2
Space group R-3m (No. 166), 12 atoms in the conventional cell
Cell: a = 3.776 Å, c = 18.444 Å
Zr ×3; neighbours 6 S at 2.61 Å
U ×3; neighbours 6 S at 2.73 Å
S ×6; neighbours 3 Zr at 2.61 Å, 3 U at 2.73 Å
Volume 75.9 Å³ per formula unit, formation energy -1.712 eV/atom

Ba2OsH6
Space group Fm-3m (No. 225), 36 atoms in the conventional cell
Cell: a = 7.979 Å
Ba ×8; neighbours 12 H at 2.83 Å
H ×24; neighbours 1 Os at 1.73 Å, 4 Ba at 2.83 Å
Os ×4; neighbours 6 H at 1.73 Å
Volume 127.0 Å³ per formula unit, formation energy -0.589 eV/atom

Na5TbMo4O16
Space group I4_1/a (No. 88), 104 atoms in the conventional cell
Cell: a = 11.366 Å, c = 11.331 Å
Na ×16; neighbours 6 O at 2.29–2.49 Å
Na ×4; neighbours 4 O at 2.42 Å
Tb ×4; neighbours 8 O at 2.37 Å
Mo ×16; neighbours 4 O at 1.74–1.80 Å
O ×16; neighbours 1 Mo at 1.80 Å, 1 Na at 2.33 Å, 1 Tb at 2.37 Å
O ×16; neighbours 1 Mo at 1.78 Å, 1 Tb at 2.37 Å, 1 Na at 2.38 Å
O ×16; neighbours 1 Mo at 1.76 Å, 3 Na at 2.39–2.49 Å
O ×16; neighbours 1 Mo at 1.74 Å, 2 Na at 2.29–2.43 Å
Volume 365.9 Å³ per formula unit, formation energy -2.354 eV/atom

Sr3La4O9
Space group R3 (No. 146), 48 atoms in the conventional cell
Cell: a = 6.176 Å, c = 26.767 Å
Sr ×3; neighbours 6 O at 2.48–2.82 Å
Sr ×3; neighbours 6 O at 2.48–2.83 Å
Sr ×3; neighbours 6 O at 2.42–2.95 Å
La ×3; neighbours 6 O at 2.35–2.50 Å
La ×3; neighbours 6 O at 2.34–2.54 Å
La ×3; neighbours 6 O at 2.38–2.41 Å
La ×3; neighbours 6 O at 2.31–2.79 Å
O ×9; neighbours 2 La at 2.35–2.38 Å, 3 Sr at 2.42–2.83 Å
O ×9; neighbours 3 La at 2.34–2.79 Å, 2 Sr at 2.48–2.95 Å
O ×9; neighbours 3 La at 2.31–2.54 Å, 1 Sr at 2.48 Å
Volume 294.7 Å³ per formula unit, formation energy -3.343 eV/atom

Ca3As2O8
Space group R3 (No. 146), 273 atoms in the conventional cell
Cell: a = 10.739 Å, c = 37.739 Å
Ca ×3; neighbours 6 O at 2.25–2.28 Å
Ca ×9; neighbours 7 O at 2.29–2.61 Å
Ca ×9; neighbours 8 O at 2.35–2.82 Å
Ca ×9; neighbours 8 O at 2.31–3.11 Å
Ca ×9; neighbours 8 O at 2.32–2.91 Å
Ca ×9; neighbours 9 O at 2.39–2.86 Å
Ca ×3; neighbours 6 O at 2.40–2.67 Å
Ca ×9; neighbours 8 O at 2.35–2.89 Å
Ca ×3; neighbours 6 O at 2.28–2.31 Å
As ×3; neighbours 4 O at 1.68–1.70 Å
As ×9; neighbours 4 O at 1.67 Å
As ×9; neighbours 4 O at 1.67 Å
As ×3; neighbours 4 O at 1.66–1.70 Å
As ×9; neighbours 4 O at 1.67–1.70 Å
As ×9; neighbours 4 O at 1.67–1.70 Å
O ×9; neighbours 1 As at 1.68 Å, 3 Ca at 2.28–2.49 Å
O ×9; neighbours 1 As at 1.68 Å, 3 Ca at 2.33–2.65 Å
O ×9; neighbours 1 As at 1.69 Å, 3 Ca at 2.25–2.61 Å
O ×9; neighbours 1 As at 1.68 Å, 3 Ca at 2.37–2.86 Å
O ×9; neighbours 1 As at 1.67 Å, 3 Ca at 2.29–2.89 Å
O ×9; neighbours 1 As at 1.68 Å, 3 Ca at 2.35–2.73 Å
O ×9; neighbours 1 As at 1.67 Å, 2 Ca at 2.35–2.48 Å
O ×9; neighbours 1 As at 1.67 Å, 3 Ca at 2.35–2.82 Å
O ×9; neighbours 1 As at 1.67 Å, 3 Ca at 2.35–3.11 Å
O ×9; neighbours 1 As at 1.70 Å, 3 Ca at 2.32–2.50 Å
O ×3; neighbours 1 As at 1.66 Å, 3 Ca at 2.71 Å
O ×9; neighbours 1 As at 1.67 Å, 3 Ca at 2.31–2.72 Å
O ×9; neighbours 1 As at 1.70 Å, 3 Ca at 2.40–2.67 Å
O ×9; neighbours 1 As at 1.68 Å, 3 Ca at 2.39–2.91 Å
O ×9; neighbours 1 As at 1.70 Å, 3 Ca at 2.40–2.75 Å
O ×9; neighbours 1 As at 1.67 Å, 2 Ca at 2.41–2.55 Å
O ×9; neighbours 1 As at 1.69 Å, 3 Ca at 2.36–2.46 Å
O ×9; neighbours 1 As at 1.68 Å, 3 Ca at 2.31–2.48 Å
O ×9; neighbours 1 As at 1.69 Å, 3 Ca at 2.28–2.49 Å
O ×3; neighbours 1 As at 1.70 Å, 3 Ca at 2.46 Å
Volume 179.5 Å³ per formula unit, formation energy -2.626 eV/atom

GeN2F6
Space group P1 (No. 1), 9 atoms in the conventional cell
Cell: a = 4.243 Å, b = 4.261 Å, c = 7.687 Å, α = 86.83 °, β = 74.09 °, γ = 89.68 °
Ge ×1; neighbours 4 F at 1.68 Å
N ×1; neighbours 1 N at 1.23 Å, 1 F at 1.38 Å
N ×1; neighbours 1 N at 1.23 Å, 1 F at 1.38 Å
F ×1; neighbours 1 N at 1.38 Å
F ×1; neighbours 1 Ge at 1.68 Å
F ×1; neighbours 1 Ge at 1.68 Å
F ×1; neighbours 1 Ge at 1.68 Å
F ×1; neighbours 1 N at 1.38 Å
F ×1; neighbours 1 Ge at 1.68 Å
Volume 133.4 Å³ per formula unit, formation energy -1.356 eV/atom